Relaxed crystal structures (computed, from a machine-learned potential, ±0.05 eV per atom)

### CeScSb
Space group I4/mmm (No. 139), 12 atoms in the conventional cell
Cell: a = 4.455 Å, c = 16.459 Å
Ce ×4; neighbours 5 Sb at 3.26–3.29 Å, 4 Sc at 3.65 Å, 8 Ce at 3.99–4.45 Å
Sc ×4; neighbours 4 Sb at 3.03 Å, 4 Sc at 3.15 Å, 4 Ce at 3.65 Å
Sb ×4; neighbours 4 Sc at 3.03 Å, 5 Ce at 3.26–3.29 Å
Volume 81.7 Å³ per formula unit, formation energy -2.99 eV per formula unit

### Li3Cr2HP4O14
Space group P1 (No. 1), 24 atoms in the conventional cell
Cell: a = 5.063 Å, b = 5.140 Å, c = 13.437 Å, α = 79.38 °, β = 80.31 °, γ = 62.20 °
Li ×1; neighbours 4 O at 1.86–1.98 Å
Li ×1; neighbours 6 O at 1.98–2.39 Å
Li ×1; neighbours 4 O at 1.89–1.95 Å
Cr ×1; neighbours 4 O at 2.00 Å
Cr ×1; neighbours 4 O at 2.00–2.02 Å
P ×1; neighbours 4 O at 1.50–1.62 Å
P ×1; neighbours 4 O at 1.49–1.65 Å
P ×1; neighbours 4 O at 1.49–1.63 Å
P ×1; neighbours 4 O at 1.50–1.64 Å
H ×1; neighbours 1 O at 1.05 Å
O ×1; neighbours 1 P at 1.50 Å, 1 Cr at 2.00 Å, 1 Li at 2.09 Å
O ×1; neighbours 1 P at 1.52 Å, 1 Li at 1.98 Å, 1 Cr at 2.01 Å
O ×1; neighbours 1 P at 1.49 Å, 2 Li at 1.89–1.92 Å
O ×1; neighbours 2 P at 1.62–1.65 Å
O ×1; neighbours 1 H at 1.05 Å, 1 P at 1.53 Å, 1 Li at 2.39 Å
O ×1; neighbours 1 P at 1.52 Å, 1 Li at 1.95 Å, 1 Cr at 2.02 Å
O ×1; neighbours 1 P at 1.51 Å, 1 Cr at 2.00 Å, 1 Li at 2.16 Å
O ×1; neighbours 1 P at 1.52 Å, 1 Cr at 2.00 Å, 1 Li at 2.06 Å
O ×1; neighbours 1 P at 1.52 Å, 1 Li at 1.97 Å, 1 Cr at 2.01 Å
O ×1; neighbours 1 P at 1.50 Å, 1 Li at 1.98 Å
O ×1; neighbours 2 P at 1.63 Å
O ×1; neighbours 1 P at 1.49 Å, 2 Li at 1.86–1.92 Å
O ×1; neighbours 1 P at 1.52 Å, 1 Li at 1.95 Å, 1 Cr at 2.01 Å
O ×1; neighbours 1 P at 1.51 Å, 1 Cr at 2.00 Å, 1 Li at 2.07 Å
Volume 302.7 Å³ per formula unit, formation energy -57.66 eV per formula unit

### CaNb4O8
Space group Cm (No. 8), 78 atoms in the conventional cell
Cell: a = 9.622 Å, b = 10.277 Å, c = 9.617 Å, β = 94.79 °
Ca ×2; neighbours 8 O at 2.34–2.54 Å
Ca ×2; neighbours 8 O at 2.25–2.56 Å
Ca ×2; neighbours 8 O at 2.32–2.54 Å
Nb ×2; neighbours 4 O at 1.99–2.04 Å, 1 Nb at 2.61 Å
Nb ×2; neighbours 4 O at 1.99–2.04 Å, 1 Nb at 2.60 Å
Nb ×2; neighbours 4 O at 2.02 Å, 1 Nb at 2.60 Å
Nb ×2; neighbours 4 O at 2.02 Å, 1 Nb at 2.61 Å
Nb ×4; neighbours 6 O at 1.97–2.16 Å
Nb ×4; neighbours 6 O at 1.99–2.18 Å
Nb ×4; neighbours 6 O at 1.94–2.18 Å
Nb ×4; neighbours 6 O at 1.98–2.20 Å
O ×4; neighbours 3 Nb at 1.98–2.15 Å
O ×4; neighbours 3 Nb at 2.02–2.17 Å, 1 Ca at 2.54 Å
O ×4; neighbours 3 Nb at 2.01–2.16 Å, 1 Ca at 2.55 Å
O ×4; neighbours 3 Nb at 2.02–2.18 Å, 1 Ca at 2.54 Å
O ×4; neighbours 3 Nb at 2.02–2.15 Å, 1 Ca at 2.54 Å
O ×4; neighbours 3 Nb at 2.02–2.18 Å, 1 Ca at 2.56 Å
O ×4; neighbours 3 Nb at 2.01–2.20 Å, 1 Ca at 2.51 Å
O ×4; neighbours 3 Nb at 1.99–2.12 Å
O ×4; neighbours 2 Nb at 1.98–2.00 Å, 1 Ca at 2.32 Å
O ×4; neighbours 2 Nb at 2.04–2.05 Å, 2 Ca at 2.34–2.47 Å
O ×4; neighbours 2 Nb at 1.94–1.97 Å, 1 Ca at 2.25 Å
O ×4; neighbours 2 Nb at 1.99–2.01 Å, 2 Ca at 2.34–2.38 Å
Volume 157.9 Å³ per formula unit, formation energy -36.81 eV per formula unit